# Relaxed crystal structure (calculated, ±0.03 eV/atom)

### LuBO3
Space group Cmcm (No. 63), 20 atoms in the conventional cell
Cell: a = 3.458 Å, b = 8.395 Å, c = 7.994 Å
Lu ×4 at 0.0000 0.5000 0.0000; neighbours 8 O at 2.23–3.15 Å
B ×4 at 0.0000 0.2189 0.2500; neighbours 3 O at 1.36–1.38 Å
O ×4 at 0.0000 0.3810 0.2500; neighbours 1 B at 1.36 Å, 2 Lu at 2.23 Å
O ×8 at 0.0000 0.1368 0.1003; neighbours 1 B at 1.38 Å, 3 Lu at 2.23–3.15 Å
Volume 58.0 Å³ per formula unit, formation energy -3.407 eV/atom

# Relaxed crystal structures (±1.2 kcal/mol per atom)

MgHg5
Space group R32 (No. 155), 18 atoms in the conventional cell
Cell: a = 5.187 Å, c = 16.651 Å
Mg ×3; neighbours 12 Hg at 3.00–3.26 Å
Hg ×9; neighbours 8 Hg at 2.98–3.20 Å, 2 Mg at 3.26 Å
Hg ×6; neighbours 3 Mg at 3.00 Å, 6 Hg at 3.00–3.20 Å
Volume 129.4 Å³ per formula unit, formation energy -12 kcal/mol

Tb2Au2In
Space group P4/mbm (No. 127), 10 atoms in the conventional cell
Cell: a = 7.794 Å, c = 3.772 Å
Tb ×4; neighbours 6 Au at 2.91–3.02 Å, 4 In at 3.45 Å, 7 Tb at 3.77–4.09 Å
In ×2; neighbours 4 Au at 3.07 Å, 8 Tb at 3.45 Å
Au ×4; neighbours 1 Au at 2.83 Å, 6 Tb at 2.91–3.02 Å, 2 In at 3.07 Å
Volume 114.6 Å³ per formula unit, formation energy -97 kcal/mol
Same arrangement of atoms: Tb2Ni2Sn, MgDy2Ni2, U2Pd2Sn, Gd2Pd2Cd

NaMgCu2H2Se2O10
Space group P1 (No. 1), 18 atoms in the conventional cell
Cell: a = 5.555 Å, b = 6.030 Å, c = 7.489 Å, α = 71.82 °, β = 71.58 °, γ = 63.77 °
Na ×1; neighbours 6 O at 2.34–2.63 Å
Mg ×1; neighbours 6 O at 1.96–2.50 Å
Cu ×1; neighbours 4 O at 1.95–2.20 Å
Cu ×1; neighbours 5 O at 1.90–2.23 Å
H ×1; neighbours 1 O at 0.97 Å
H ×1; neighbours 1 O at 0.97 Å
Se ×1; neighbours 4 O at 1.61–1.67 Å
Se ×1; neighbours 4 O at 1.61–1.67 Å
O ×1; neighbours 1 Se at 1.67 Å, 1 Cu at 2.04 Å, 1 Mg at 2.24 Å
O ×1; neighbours 1 Se at 1.67 Å, 2 Cu at 2.10–2.18 Å, 1 Mg at 2.50 Å
O ×1; neighbours 1 Se at 1.61 Å, 1 Na at 2.59 Å
O ×1; neighbours 1 Se at 1.61 Å, 1 Na at 2.63 Å
O ×1; neighbours 1 Se at 1.66 Å, 1 Mg at 2.12 Å, 1 Na at 2.38 Å
O ×1; neighbours 1 Se at 1.63 Å, 1 Cu at 2.08 Å, 1 Na at 2.39 Å
O ×1; neighbours 1 Se at 1.63 Å, 1 Cu at 2.23 Å, 1 Na at 2.34 Å
O ×1; neighbours 1 Se at 1.66 Å, 1 Mg at 2.06 Å, 1 Na at 2.47 Å
O ×1; neighbours 1 H at 0.97 Å, 2 Cu at 1.90–2.20 Å, 1 Mg at 1.96 Å
O ×1; neighbours 1 H at 0.97 Å, 2 Cu at 1.92–1.95 Å, 1 Mg at 2.00 Å
Volume 209.1 Å³ per formula unit, formation energy -524 kcal/mol